Crystal structure (calculated, from a machine-learned potential, ±0.05 eV per atom)

Ba7HfN6
Space group Pbcn (No. 60), 56 atoms in the conventional cell
Cell: a = 12.380 Å, b = 7.055 Å, c = 14.672 Å
Ba ×8 at 0.0297 0.7403 0.4791; neighbours 5 N at 2.65–3.36 Å
Ba ×8 at 0.2429 0.8060 0.1297; neighbours 5 N at 2.61–3.16 Å
Ba ×8 at 0.2881 0.6068 0.3825; neighbours 5 N at 2.64–3.34 Å
Ba ×4 at 0.0000 0.4406 0.2500; neighbours 4 N at 2.78–2.87 Å
Hf ×4 at 0.0000 0.9354 0.2500; neighbours 4 N at 2.07–2.09 Å
N ×8 at 0.1245 0.7562 0.2926; neighbours 1 Hf at 2.09 Å, 5 Ba at 2.64–3.01 Å
N ×8 at 0.1642 0.5843 0.0042; neighbours 6 Ba at 2.61–2.93 Å
N ×8 at 0.4444 0.6087 0.1464; neighbours 1 Hf at 2.07 Å, 6 Ba at 2.69–3.36 Å
Volume 320.4 Å³ per formula unit, formation energy -11.14 eV per formula unit